## Crystal structures (calculated, ±0.05 eV per atom)

### LiAlCrO3
Space group C2/m (No. 12), 24 atoms in the conventional cell
Cell: a = 9.762 Å, b = 5.827 Å, c = 5.556 Å, β = 123.66 °
Li ×4 at 0.1412 0.5000 0.2339; neighbours 4 O at 1.88–2.06 Å
Al ×4 at 0.3550 0.5000 0.9477; neighbours 4 O at 1.73–1.81 Å
Cr ×4 at 0.0000 0.7510 0.5000; neighbours 4 O at 2.01–2.03 Å
O ×4 at 0.1673 0.5000 0.6191; neighbours 1 Al at 1.73 Å, 1 Li at 2.01 Å, 2 Cr at 2.01 Å
O ×4 at 0.3379 0.5000 0.2466; neighbours 1 Al at 1.76 Å, 1 Li at 1.88 Å, 2 Cr at 2.03 Å
O ×4 at 0.0000 0.7792 0.0000; neighbours 2 Al at 1.81 Å, 2 Li at 2.06 Å
Volume 65.8 Å³ per formula unit, formation energy -15.40 eV per formula unit

### Li3Al2CrO6
Space group C2/m (No. 12), 24 atoms in the conventional cell
Cell: a = 4.897 Å, b = 8.484 Å, c = 4.991 Å, β = 109.11 °
Li ×2 at 0.5000 0.0000 0.5000; neighbours 6 O at 2.06–2.13 Å
Li ×4 at 0.0000 0.1673 0.5000; neighbours 6 O at 2.06–2.13 Å
Al ×4 at 0.0000 0.3333 0.0000; neighbours 6 O at 1.91 Å
Cr ×2 at 0.0000 0.0000 0.0000; neighbours 6 O at 1.97 Å
O ×4 at 0.7710 0.5000 0.7807; neighbours 2 Al at 1.91 Å, 1 Cr at 1.98 Å, 3 Li at 2.06–2.13 Å
O ×8 at 0.2450 0.1720 0.2182; neighbours 2 Al at 1.91 Å, 1 Cr at 1.97 Å, 3 Li at 2.06–2.13 Å
Volume 98.0 Å³ per formula unit, formation energy -34.50 eV per formula unit

### Li4AlCr3O8
Space group P2/m (No. 10), 16 atoms in the conventional cell
Cell: a = 4.966 Å, b = 5.740 Å, c = 5.026 Å, β = 109.22 °
Li ×1 at 0.5000 0.0000 0.0000; neighbours 6 O at 2.10–2.17 Å
Li ×1 at 0.5000 0.5000 0.0000; neighbours 6 O at 2.09–2.16 Å
Li ×2 at 0.0000 0.7531 0.0000; neighbours 6 O at 2.09–2.11 Å
Al ×1 at 0.0000 0.0000 0.5000; neighbours 6 O at 1.91 Å
Cr ×1 at 0.0000 0.5000 0.5000; neighbours 6 O at 1.99 Å
Cr ×2 at 0.5000 0.7514 0.5000; neighbours 6 O at 1.98 Å
O ×2 at 0.2477 0.0000 0.2791; neighbours 1 Al at 1.91 Å, 2 Cr at 1.98 Å, 3 Li at 2.09–2.17 Å
O ×2 at 0.2588 0.5000 0.2710; neighbours 3 Cr at 1.98 Å, 3 Li at 2.09–2.11 Å
O ×4 at 0.2356 0.7581 0.7220; neighbours 1 Al at 1.92 Å, 2 Cr at 1.98 Å, 3 Li at 2.10–2.16 Å
Volume 135.3 Å³ per formula unit, formation energy -41.33 eV per formula unit

### Li2Al2CrSbO8
Space group Cm (No. 8), 56 atoms in the conventional cell
Cell: a = 9.876 Å, b = 5.705 Å, c = 9.391 Å, β = 90.22 °
Li ×2 at 0.3321 0.0000 0.4478; neighbours 4 O at 1.91 Å
Li ×2 at 0.6676 0.0000 0.9534; neighbours 4 O at 1.90–1.93 Å
Li ×2 at 0.9983 0.0000 0.0344; neighbours 4 O at 1.74–1.93 Å
Li ×2 at 0.0028 0.0000 0.5297; neighbours 4 O at 1.76–1.93 Å
Al ×2 at 0.1701 0.0000 0.7582; neighbours 6 O at 1.81–1.96 Å
Al ×4 at 0.5838 0.7547 0.2588; neighbours 6 O at 1.85–1.97 Å
Al ×2 at 0.8293 0.0000 0.2588; neighbours 6 O at 1.85–1.96 Å
Cr ×4 at 0.4161 0.2438 0.7582; neighbours 6 O at 1.93–2.01 Å
Sb ×2 at 0.3313 0.0000 0.0339; neighbours 6 O at 1.97–2.02 Å
Sb ×2 at 0.6676 0.0000 0.5287; neighbours 6 O at 1.96–2.01 Å
O ×2 at 0.0091 0.0000 0.8494; neighbours 1 Li at 1.74 Å, 1 Al at 1.81 Å, 2 Cr at 1.93 Å
O ×2 at 0.9994 0.0000 0.3419; neighbours 1 Li at 1.76 Å, 3 Al at 1.85 Å
O ×4 at 0.4162 0.2534 0.1452; neighbours 1 Li at 1.93 Å, 2 Al at 1.96 Å, 1 Sb at 1.97 Å
O ×2 at 0.1631 0.0000 0.1452; neighbours 1 Li at 1.93 Å, 1 Sb at 1.97 Å, 2 Al at 1.97 Å
O ×4 at 0.5865 0.7455 0.6411; neighbours 1 Li at 1.93 Å, 1 Al at 1.96 Å, 1 Sb at 1.97 Å, 1 Cr at 2.01 Å
O ×2 at 0.8381 0.0000 0.6367; neighbours 1 Li at 1.92 Å, 1 Sb at 1.96 Å, 2 Cr at 2.01 Å
O ×2 at 0.3250 0.0000 0.6527; neighbours 1 Al at 1.83 Å, 1 Li at 1.93 Å, 2 Cr at 1.93 Å
O ×2 at 0.6651 0.0000 0.1593; neighbours 3 Al at 1.87 Å, 1 Li at 1.93 Å
O ×4 at 0.2570 0.7768 0.8869; neighbours 1 Li at 1.92 Å, 1 Al at 1.95 Å, 1 Cr at 1.99 Å, 1 Sb at 2.01 Å
O ×2 at 0.4839 0.0000 0.8914; neighbours 1 Li at 1.90 Å, 2 Cr at 1.99 Å, 1 Sb at 2.02 Å
O ×4 at 0.7408 0.2239 0.3828; neighbours 1 Li at 1.91 Å, 2 Al at 1.94 Å, 1 Sb at 2.01 Å
O ×2 at 0.5167 0.0000 0.3845; neighbours 1 Li at 1.92 Å, 2 Al at 1.95 Å, 1 Sb at 2.01 Å
Volume 132.3 Å³ per formula unit, formation energy -37.11 eV per formula unit

### Li4Al3Cr3Sb2O16
Space group Cm (No. 8), 56 atoms in the conventional cell
Cell: a = 9.973 Å, b = 5.726 Å, c = 9.399 Å, β = 90.48 °
Li ×2 at 0.6677 0.0000 0.0960; neighbours 4 O at 1.92–1.94 Å
Li ×2 at 0.9984 0.0000 0.0133; neighbours 4 O at 1.76–1.94 Å
Li ×2 at 0.9987 0.0000 0.5106; neighbours 4 O at 1.75–1.94 Å
Li ×2 at 0.8338 0.5000 0.5928; neighbours 4 O at 1.92–1.94 Å
Al ×2 at 0.8304 0.0000 0.7859; neighbours 6 O at 1.82–1.97 Å
Al ×4 at 0.9158 0.2549 0.2857; neighbours 6 O at 1.84–1.99 Å
Cr ×2 at 0.6706 0.5000 0.2861; neighbours 6 O at 1.94–2.02 Å
Cr ×4 at 0.5849 0.7558 0.7864; neighbours 6 O at 1.93–2.03 Å
Sb ×2 at 0.6677 0.0000 0.5114; neighbours 6 O at 1.97–2.03 Å
Sb ×2 at 0.8345 0.5000 0.0140; neighbours 6 O at 1.97–2.02 Å
O ×2 at 0.5173 0.0000 0.6548; neighbours 1 Li at 1.92 Å, 2 Cr at 1.98 Å, 1 Sb at 2.03 Å
O ×2 at 0.6764 0.0000 0.8909; neighbours 1 Al at 1.83 Å, 1 Li at 1.93 Å, 2 Cr at 1.93 Å
O ×2 at 0.9909 0.0000 0.6960; neighbours 1 Li at 1.75 Å, 1 Al at 1.82 Å, 2 Cr at 1.93 Å
O ×2 at 0.9925 0.0000 0.2003; neighbours 1 Li at 1.76 Å, 2 Al at 1.84 Å, 1 Cr at 1.94 Å
O ×2 at 0.6634 0.5000 0.9078; neighbours 1 Li at 1.93 Å, 1 Sb at 1.97 Å, 2 Cr at 2.01 Å
O ×2 at 0.8339 0.0000 0.3996; neighbours 1 Li at 1.94 Å, 1 Sb at 1.97 Å, 2 Al at 1.99 Å
O ×2 at 0.8418 0.5000 0.3870; neighbours 2 Al at 1.85 Å, 1 Li at 1.94 Å, 1 Cr at 1.95 Å
O ×2 at 0.9833 0.5000 0.1593; neighbours 1 Li at 1.94 Å, 2 Al at 1.96 Å, 1 Sb at 2.01 Å
O ×4 at 0.5793 0.7491 0.4020; neighbours 1 Li at 1.93 Å, 1 Al at 1.96 Å, 1 Sb at 1.97 Å, 1 Cr at 2.02 Å
O ×4 at 0.7426 0.7770 0.6577; neighbours 1 Li at 1.93 Å, 1 Al at 1.96 Å, 1 Cr at 2.00 Å, 1 Sb at 2.02 Å
O ×4 at 0.7619 0.2742 0.1593; neighbours 1 Li at 1.92 Å, 1 Al at 1.94 Å, 1 Cr at 1.98 Å, 1 Sb at 2.02 Å
O ×4 at 0.9146 0.2458 0.9022; neighbours 1 Li at 1.94 Å, 1 Al at 1.97 Å, 1 Sb at 1.97 Å, 1 Cr at 2.03 Å
Volume 268.4 Å³ per formula unit, formation energy -71.43 eV per formula unit

### LuCr4Al8
Space group I4/mmm (No. 139), 26 atoms in the conventional cell
Cell: a = 8.869 Å, c = 5.069 Å
Lu ×2 at 0.5000 0.5000 0.5000; neighbours 12 Al at 2.97–3.20 Å, 8 Cr at 3.38 Å
Al ×8 at 0.5000 0.8352 0.5000; neighbours 4 Cr at 2.66 Å, 5 Al at 2.73–2.92 Å, 1 Lu at 2.97 Å
Al ×8 at 0.5000 0.2796 0.0000; neighbours 4 Cr at 2.57 Å, 6 Al at 2.73–2.88 Å, 2 Lu at 3.20 Å
Cr ×8 at 0.7500 0.7500 0.2500; neighbours 2 Cr at 2.53 Å, 8 Al at 2.57–2.66 Å, 2 Lu at 3.38 Å
Volume 199.4 Å³ per formula unit, formation energy -2.79 eV per formula unit

### Mg3Cr2Al18
Space group Fd-3m (No. 227), 184 atoms in the conventional cell, origin choice 2
Cell: a = 14.433 Å
Mg ×16 at 0.0000 0.5000 0.0000; neighbours 12 Al at 3.08 Å, 2 Mg at 3.12 Å
Mg ×8 at 0.8750 0.3750 0.8750; neighbours 4 Mg at 3.12 Å, 12 Al at 3.18 Å
Al ×96 at 0.6915 0.8246 0.6915; neighbours 8 Al at 2.69–2.92 Å, 1 Cr at 2.80 Å, 3 Mg at 3.08–3.18 Å
Al ×48 at 0.7647 0.6250 0.1250; neighbours 2 Cr at 2.56 Å, 10 Al at 2.69–2.85 Å
Cr ×16 at 0.0000 0.5000 0.5000; neighbours 12 Al at 2.56–2.80 Å
Volume 375.9 Å³ per formula unit, formation energy -2.45 eV per formula unit

### Mg14CrAl
Space group P-6m2 (No. 187), 16 atoms in the conventional cell
Cell: a = 6.276 Å, c = 10.105 Å
Mg ×3 at 0.6653 0.8327 0.0000; neighbours 10 Mg at 3.11–3.15 Å, 2 Al at 3.14 Å
Mg ×3 at 0.6673 0.8337 0.5000; neighbours 10 Mg at 3.11–3.14 Å, 2 Cr at 3.14 Å
Mg ×6 at 0.8299 0.1701 0.2507; neighbours 10 Mg at 3.07–3.20 Å, 1 Cr at 3.08 Å, 1 Al at 3.09 Å
Mg ×2 at 0.3333 0.6667 0.2501; neighbours 12 Mg at 3.11–3.14 Å
Al ×1 at 0.6667 0.3333 0.0000; neighbours 12 Mg at 3.09–3.14 Å
Cr ×1 at 0.6667 0.3333 0.5000; neighbours 12 Mg at 3.08–3.14 Å
Volume 344.7 Å³ per formula unit, formation energy 1.03 eV per formula unit